# Polymorphs of BeMnRu2 (calculated, ±0.6 kcal/mol)

A) Immm, 48.6 Å³ per formula unit, relative energy 9.5 kcal/mol
   Mn: 4 Be at 2.59 Å, 8 Ru at 2.62–2.77 Å, 2 Mn at 2.86 Å
   Be: 4 Ru at 2.25 Å, 4 Mn at 2.59 Å
   Ru: 2 Be at 2.25 Å, 4 Mn at 2.62–2.77 Å, 7 Ru at 2.63–3.47 Å
B) Fm-3m, 47.4 Å³ per formula unit, relative energy 0.0 kcal/mol
   Mn: 8 Ru at 2.49 Å, 6 Be at 2.87 Å
   Be: 8 Ru at 2.49 Å, 6 Mn at 2.87 Å
   Ru: 4 Be at 2.49 Å, 4 Mn at 2.49 Å, 6 Ru at 2.87 Å

# Polymorphs of BeNi2Si (±3 kJ/mol)

a) P4/mmm, 39.9 Å³ per formula unit, energy above the lowest 35.2 kJ/mol
   Be: 8 Ni at 2.34 Å
   Si: 8 Ni at 2.36 Å
   Ni: 4 Be at 2.34 Å, 4 Si at 2.36 Å, 6 Ni at 2.58–2.76 Å

b) Fm-3m, 39.8 Å³ per formula unit, energy above the lowest 0.0 kJ/mol
   Be: 8 Ni at 2.35 Å
   Si: 8 Ni at 2.35 Å
   Ni: 4 Be at 2.35 Å, 4 Si at 2.35 Å, 6 Ni at 2.71 Å

# Polymorphs of BeNi3 (±7 meV/atom)

A) I4/mmm, 39.7 Å³ per formula unit, relative energy 4 meV/atom
   Be: 12 Ni at 2.40–2.44 Å
   Ni: 8 Ni at 2.40–2.44 Å, 4 Be at 2.40 Å
   Ni: 8 Ni at 2.40 Å, 4 Be at 2.44 Å

B) Pm-3m, 39.6 Å³ per formula unit, relative energy 0 meV/atom
   Be: 12 Ni at 2.41 Å
   Ni: 8 Ni at 2.41 Å, 4 Be at 2.41 Å